Relaxed crystal structures (calculated, ±5 kJ/mol per atom)

BeH8N2F4
Space group Pna2_1 (No. 33), 120 atoms in the conventional cell
Cell: a = 14.959 Å, b = 5.832 Å, c = 10.475 Å
Be ×4 at 0.5049 0.7420 0.0833; neighbours 4 F at 1.53–1.56 Å
Be ×4 at 0.7534 0.7605 0.4191; neighbours 4 F at 1.54–1.56 Å
H ×4 at 0.5400 0.7427 0.3782; neighbours 1 N at 1.03 Å
H ×4 at 0.4350 0.7355 0.3197; neighbours 1 N at 1.02 Å
H ×4 at 0.4632 0.9219 0.4327; neighbours 1 N at 1.02 Å
H ×4 at 0.4545 0.6435 0.4686; neighbours 1 N at 1.03 Å
H ×4 at 0.6150 0.7715 0.7958; neighbours 1 N at 1.02 Å
H ×4 at 0.6547 0.7832 0.6477; neighbours 1 N at 1.03 Å
H ×4 at 0.5473 0.8654 0.6795; neighbours 1 N at 1.03 Å
H ×4 at 0.5789 0.5897 0.6855; neighbours 1 N at 1.02 Å
H ×4 at 0.7908 0.7431 0.1245; neighbours 1 N at 1.03 Å
H ×4 at 0.6853 0.7332 0.1801; neighbours 1 N at 1.02 Å
H ×4 at 0.7149 0.9273 0.0720; neighbours 1 N at 1.02 Å
H ×4 at 0.7066 0.6507 0.0298; neighbours 1 N at 1.03 Å
H ×4 at 0.8694 0.8012 0.7101; neighbours 1 N at 1.02 Å
H ×4 at 0.9035 0.7774 0.8601; neighbours 1 N at 1.03 Å
H ×4 at 0.7967 0.8612 0.8266; neighbours 1 N at 1.03 Å
H ×4 at 0.8308 0.5907 0.8038; neighbours 1 N at 1.02 Å
N ×4 at 0.4732 0.7589 0.3996; neighbours 4 H at 1.02 Å
N ×4 at 0.5984 0.7549 0.7020; neighbours 4 H at 1.02 Å
N ×4 at 0.7244 0.7618 0.1017; neighbours 4 H at 1.02 Å
N ×4 at 0.8494 0.7587 0.8002; neighbours 4 H at 1.02 Å
F ×4 at 0.4082 0.7177 0.1382; neighbours 1 Be at 1.56 Å
F ×4 at 0.5029 0.7602 0.9360; neighbours 1 Be at 1.55 Å
F ×4 at 0.5453 0.9630 0.1380; neighbours 1 Be at 1.53 Å
F ×4 at 0.5563 0.5226 0.1196; neighbours 1 Be at 1.54 Å
F ×4 at 0.6567 0.7735 0.3631; neighbours 1 Be at 1.56 Å
F ×4 at 0.7517 0.7431 0.5666; neighbours 1 Be at 1.55 Å
F ×4 at 0.7964 0.5398 0.3653; neighbours 1 Be at 1.55 Å
F ×4 at 0.8028 0.9813 0.3819; neighbours 1 Be at 1.54 Å
Volume 114.2 Å³ per formula unit, formation energy -2134 kJ/mol

---

BeH8N2F4
Space group Pnma (No. 62), 60 atoms in the conventional cell
Cell: a = 7.854 Å, b = 5.863 Å, c = 10.363 Å
Be ×4 at 0.4920 0.2500 0.1781; neighbours 3 F at 1.53–1.56 Å, 1 N at 1.76 Å
H ×4 at 0.1163 0.2500 0.0493; neighbours 1 F at 0.97 Å
H ×4 at 0.7898 0.2500 0.1231; neighbours 1 N at 1.02 Å
H ×8 at 0.6704 0.3882 0.0193; neighbours 1 N at 1.02 Å
H ×4 at 0.9229 0.2500 0.6954; neighbours 1 N at 1.02 Å
H ×4 at 0.9621 0.2500 0.8505; neighbours 1 N at 1.02 Å
H ×8 at 0.7902 0.3911 0.7960; neighbours 1 N at 1.03 Å
N ×4 at 0.6742 0.2500 0.0789; neighbours 3 H at 1.02 Å, 1 Be at 1.76 Å
N ×4 at 0.8663 0.2500 0.7836; neighbours 4 H at 1.02 Å
F ×8 at 0.8937 0.4690 0.3502; neighbours 1 Be at 1.53 Å
F ×4 at 0.5443 0.2500 0.3233; neighbours 1 Be at 1.56 Å
F ×4 at 0.1471 0.2500 0.9587; neighbours 1 H at 0.97 Å
Volume 119.3 Å³ per formula unit, formation energy -2055 kJ/mol

---

BeH6N2F4
Space group P2_1/c (No. 14), 52 atoms in the conventional cell
Cell: a = 5.439 Å, b = 7.721 Å, c = 9.782 Å, β = 90.36 °
Be ×4 at 0.2227 0.2927 0.4237; neighbours 4 F at 1.53–1.56 Å
H ×4 at 0.0853 0.9264 0.2413; neighbours 1 N at 1.04 Å
H ×4 at 0.2059 0.6561 0.3342; neighbours 1 N at 1.04 Å
H ×4 at 0.1783 0.8089 0.4589; neighbours 1 N at 1.05 Å
H ×4 at 0.3627 0.8551 0.1871; neighbours 1 N at 1.03 Å
H ×4 at 0.3486 0.0158 0.3065; neighbours 1 N at 1.04 Å
H ×4 at 0.4600 0.7446 0.3969; neighbours 1 N at 1.04 Å
N ×4 at 0.2776 0.7715 0.3719; neighbours 3 H at 1.04 Å, 1 N at 1.43 Å
N ×4 at 0.2675 0.9029 0.2693; neighbours 3 H at 1.03 Å, 1 N at 1.43 Å
F ×4 at 0.9946 0.1767 0.4122; neighbours 1 Be at 1.53 Å
F ×4 at 0.1928 0.4432 0.3190; neighbours 1 Be at 1.56 Å
F ×4 at 0.2706 0.1432 0.0696; neighbours 1 Be at 1.53 Å
F ×4 at 0.4547 0.1875 0.3793; neighbours 1 Be at 1.56 Å
Volume 102.7 Å³ per formula unit, formation energy -1853 kJ/mol